Numbers of Te neighbours of Zn, 35 sites with Te alone (calculated, machine-learned potential)

| neighbours | share |
| --- | --- |
| 4 | 86% |
| 3 | 9% |
| 6 | 6% |